# Relaxed crystal structures (calculated, ±0.05 eV per atom)

### Rb3Os
Space group Pm-3m (No. 221), 4 atoms in the conventional cell
Cell: a = 5.668 Å
Rb ×3 at 0.5000 0.0000 0.0000
Os ×1 at 0.5000 0.5000 0.5000
Volume 182.1 Å³ per formula unit, formation energy 5.94 eV per formula unit

---

### ReOs
Space group P-6m2 (No. 187), 2 atoms in the conventional cell
Cell: a = 2.747 Å, c = 4.357 Å
Re ×1 at 0.0000 0.0000 0.0000
Os ×1 at 0.3333 0.6667 0.5000
Volume 28.5 Å³ per formula unit, formation energy -0.17 eV per formula unit

---

### ReRuOs
Space group F-43m (No. 216), 12 atoms in the conventional cell
Cell: a = 5.861 Å
Re ×4 at 0.7500 0.7500 0.7500
Os ×4 at 0.5000 0.5000 0.5000
Ru ×4 at 0.7500 0.2500 0.7500
Volume 50.3 Å³ per formula unit, formation energy 2.57 eV per formula unit

---

### Ti2ReOs
Space group Fm-3m (No. 225), 16 atoms in the conventional cell
Cell: a = 6.174 Å
Ti ×8 at 0.2500 0.7500 0.2500
Re ×4 at 0.0000 0.0000 0.5000
Os ×4 at 0.5000 0.0000 0.5000
Volume 58.8 Å³ per formula unit, formation energy -2.00 eV per formula unit

---

### OsRh3
Space group P6_3/mmc (No. 194), 8 atoms in the conventional cell
Cell: a = 5.398 Å, c = 4.332 Å
Os ×2 at 0.6667 0.3333 0.2500
Rh ×6 at 0.1681 0.3362 0.2500
Volume 54.7 Å³ per formula unit, formation energy 0.28 eV per formula unit

---

### Sc2OsRh
Space group Fm-3m (No. 225), 16 atoms in the conventional cell
Cell: a = 6.389 Å
Sc ×8 at 0.2500 0.7500 0.7500
Os ×4 at 0.5000 0.5000 0.0000
Rh ×4 at 0.5000 0.0000 0.0000
Volume 65.2 Å³ per formula unit, formation energy -2.72 eV per formula unit